## P2O5 with oxides of group 6 (computed, ±18 kJ/mol)

- Cr: reaction CrO3 + P2O5 = CrP2O8, reaction energy per formula unit formed −40 kJ/mol, change in volume 11.9 %
- Mo: reaction MoO3 + P2O5 = MoP2O8, reaction energy per formula unit formed −106 kJ/mol, change in volume 6.1 %
- W: reaction WO3 + P2O5 = WP2O8, reaction energy per formula unit formed −71 kJ/mol, change in volume 2.5 %

---

## Cr2Te3 with tellurides of the alkali metals (±0.4 eV)

element	reaction	reaction energy per formula unit formed (eV)
K	K2Te + 5 Cr2Te3 → 2 KCr5Te8	-0.39
Rb	Rb2Te + 5 Cr2Te3 → 2 RbCr5Te8	-0.57
Cs	Cs2Te + 5 Cr2Te3 → 2 CsCr5Te8	-0.75

---

## Cs2O with oxides of group 14 (±0.1 eV)

| element | reaction | energy per formula unit of product (eV) |
| --- | --- | --- |
| C | CO2 + Cs2O ⟶ Cs2CO3 | -3.90 |
| Si | SiO2 + Cs2O ⟶ Cs2SiO3 | -2.64 |
| Ge | GeO2 + Cs2O ⟶ Cs2GeO3 | -2.63 |
| Sn | SnO2 + Cs2O ⟶ Cs2SnO3 | -1.71 |
| Pb | PbO2 + Cs2O ⟶ Cs2PbO3 | -2.13 |

---

## Rb2O with oxides of the alkali metals (±1.1 kcal/mol)

Li: reaction Li2O + Rb2O → 2 RbLiO; energy per formula unit of product 0 kcal/mol. Na: reaction Na2O + Rb2O → 2 RbNaO; energy per formula unit of product -1 kcal/mol. Cs: reaction Cs2O + Rb2O → 2 CsRbO; energy per formula unit of product 3 kcal/mol.

---

## CsCl with chlorides of the pnictogens (±10 kJ/mol)

| element | reaction | reaction energy per formula unit formed (kJ/mol) | change in volume (%) |
| --- | --- | --- | --- |
| As | 2 AsCl3 + 3 CsCl = Cs3As2Cl9 | -83 | -2.8 |
| Sb | 2 SbCl3 + 3 CsCl = Cs3Sb2Cl9 | -96 | 2.6 |
| Bi | 2 BiCl3 + 3 CsCl = Cs3Bi2Cl9 | -123 | 8.2 |

---

## CsCl with chlorides of the 3d metals (±2 kcal/mol)

element,reaction,energy per formula unit of product (kcal/mol)
Sc,2 ScCl3 + 3 CsCl ⟶ Cs3Sc2Cl9,−35
Cr,2 CrCl3 + 3 CsCl ⟶ Cs3Cr2Cl9,−32
Fe,2 FeCl3 + 3 CsCl ⟶ Cs3Fe2Cl9,−38